Mixtures of solids and their lowest-energy products at 0 K (computed, from a machine-learned potential)

LiCl + CCl3: no products of lower energy found
Sc2O3 + Zr: no products of lower energy found